## Li2MnVO4 polymorphs (calculated, ±7 meV/atom)

1) P-1, 71.8 Å³ per formula unit, relative energy 1 meV/atom
   Li: 6 O at 2.05–2.40 Å
   Mn: 6 O at 1.92–2.24 Å
   V: 6 O at 1.96–2.09 Å, 1 to 2 V at 2.85 Å
   O: 1 to 2 Mn at 1.92–2.24 Å, 1 to 2 V at 1.96–2.09 Å, 3 Li at 2.05–2.40 Å
2) C2/c, 71.4 Å³ per formula unit, relative energy 0 meV/atom
   Li: 6 O at 2.06–2.28 Å
   Mn: 6 O at 1.93–2.23 Å
   V: 6 O at 1.98–2.08 Å
   O: 1 to 2 Mn at 1.93–2.23 Å, 1 to 2 V at 1.98–2.08 Å, 3 Li at 2.06–2.28 Å
3) P2/m, 71.5 Å³ per formula unit, relative energy 2 meV/atom
   Li: 6 O at 2.08–2.27 Å
   Mn: 6 O at 1.94–2.22 Å
   V: 6 O at 1.98–2.08 Å, 2 V at 2.86 Å
   O: 1 to 2 Mn at 1.94–2.22 Å, 1 to 2 V at 1.98–2.08 Å, 3 Li at 2.08–2.27 Å


## Li2MnVP4O14 polymorphs (±3 kcal/mol)

1) P2_1, 253.4 Å³ per formula unit, energy above the lowest 0.6 kcal/mol; a = 6.976 Å, b = 8.100 Å, c = 9.503 Å, β = 109.3 °
   Li: 4 O at 1.94–2.04 Å
   Mn: 6 O at 1.89–2.13 Å
   V: 6 O at 1.93–2.06 Å
   P: 4 O at 1.50–1.61 Å
   O: 1 to 2 P at 1.50–1.61 Å, 0 to 1 Mn at 1.89–2.13 Å, 0 to 1 Li at 1.94–2.04 Å, 0 to 1 V at 1.93–2.06 Å
2) P2_1, 253.7 Å³ per formula unit, energy above the lowest 0.0 kcal/mol; a = 4.747 Å, b = 8.116 Å, c = 13.171 Å, β = 90.5 °
   Li: 4 O at 1.95–2.09 Å
   Mn: 6 O at 1.89–2.15 Å
   V: 6 O at 1.95–2.04 Å
   P: 4 O at 1.50–1.61 Å
   O: 1 to 2 P at 1.50–1.61 Å, 0 to 1 Li at 1.95–2.09 Å, 0 to 1 Mn at 1.89–2.15 Å, 0 to 1 V at 1.95–2.04 Å
3) P2_1, 254.1 Å³ per formula unit, energy above the lowest 0.3 kcal/mol; a = 4.751 Å, b = 8.111 Å, c = 13.189 Å, β = 90.7 °
   Li: 4 O at 1.95–2.06 Å
   Mn: 6 O at 1.90–2.15 Å
   V: 6 O at 1.94–2.05 Å
   P: 4 O at 1.50–1.61 Å
   O: 1 to 2 P at 1.50–1.61 Å, 0 to 1 Li at 1.95–2.06 Å, 0 to 1 Mn at 1.90–2.15 Å, 0 to 1 V at 1.94–2.05 Å


## Li2MoP2O8 polymorphs (±7 meV/atom)

a) Cc, 142.2 Å³ per formula unit, relative energy 11 meV/atom
   Li: 4 O at 1.87–2.22 Å
   Mo: 6 O at 1.94–2.20 Å
   P: 4 O at 1.50–1.56 Å
   O: 1 P at 1.50–1.56 Å, 0 to 1 Mo at 1.94–2.20 Å, 0 to 2 Li at 1.87–2.22 Å

b) P2_1, 149.9 Å³ per formula unit, relative energy 0 meV/atom
   Li: 4 O at 1.81–2.12 Å
   Mo: 6 O at 1.98–2.08 Å
   P: 4 O at 1.49–1.56 Å
   O: 1 P at 1.49–1.56 Å, 0 to 1 Mo at 1.98–2.08 Å, 0 to 2 Li at 1.81–2.12 Å

c) P-3, 147.1 Å³ per formula unit, relative energy 8 meV/atom
   Li: 4 O at 1.80–2.04 Å
   Mo: 6 O at 2.02 Å
   P: 4 O at 1.47–1.56 Å
   O: 1 P at 1.47–1.56 Å, 0 to 1 Mo at 2.02 Å, 1 Li at 1.80–2.04 Å


## Li2MoP4O13 polymorphs (±3 kcal/mol)

1) P-1, 255.5 Å³ per formula unit, energy above the lowest 0.6 kcal/mol
   Li: 4 O at 1.84–2.46 Å
   Mo: 6 O at 1.97–2.07 Å
   P: 4 O at 1.47–1.65 Å
   O: 1 to 2 P at 1.47–1.65 Å, 0 to 2 Li at 1.84–2.46 Å, 0 to 1 Mo at 1.97–2.07 Å

2) P-1, 259.5 Å³ per formula unit, energy above the lowest 0.0 kcal/mol
   Li: 3 to 4 O at 1.83–1.98 Å
   Mo: 6 O at 1.96–2.08 Å
   P: 4 O at 1.46–1.63 Å
   O: 1 to 2 P at 1.46–1.63 Å, 0 to 2 Li at 1.83–1.98 Å, 0 to 1 Mo at 1.96–2.08 Å


## Li2Nb4O11 polymorphs (±11 kJ/mol)

1) C2/m, 222.6 Å³ per formula unit, relative energy 0.0 kJ/mol; a = 15.592 Å, b = 3.800 Å, c = 9.042 Å, β = 123.8 °
   Li: 4 O at 1.90–2.16 Å
   Nb: 6 O at 1.73–2.47 Å
   O: 1 to 4 Nb at 1.73–2.47 Å, 0 to 2 Li at 1.90–2.16 Å

2) Cc, 204.5 Å³ per formula unit, relative energy 20.1 kJ/mol; a = 11.128 Å, b = 6.055 Å, c = 12.620 Å, β = 105.9 °
   Li: 3 to 4 O at 1.92–2.26 Å
   Nb: 6 to 7 O at 1.80–2.76 Å
   O: 2 to 3 Nb at 1.80–2.76 Å, 0 to 2 Li at 1.92–2.26 Å


## Li2NbS3 polymorphs (±0.9 kcal/mol)

a) C2/c, 98.3 Å³ per formula unit, relative energy 0.0 kcal/mol
   Li: 6 S at 2.52–2.64 Å
   Li: 6 S at 2.53–2.65 Å
   Li: 6 S at 2.56–2.59 Å
   Nb: 6 S at 2.40–2.65 Å
   Nb: 6 S at 2.40–2.64 Å
   S: 2 Nb at 2.44–2.65 Å, 4 Li at 2.52–2.64 Å
   S: 2 Nb at 2.40 Å, 4 Li at 2.53–2.63 Å
   S: 2 Nb at 2.44–2.64 Å, 4 Li at 2.54–2.65 Å

b) P-1, 98.3 Å³ per formula unit, relative energy 0.0 kcal/mol
   Li: 6 S at 2.52–2.64 Å
   Li: 6 S at 2.53–2.64 Å
   Li: 6 S at 2.56–2.59 Å
   Nb: 6 S at 2.40–2.65 Å
   S: 2 Nb at 2.45–2.65 Å, 4 Li at 2.52–2.64 Å
   S: 2 Nb at 2.40 Å, 4 Li at 2.53–2.63 Å
   S: 2 Nb at 2.43–2.65 Å, 4 Li at 2.55–2.64 Å